Mixtures of solids and their lowest-energy products at 0 K (computed, from a machine-learned potential)

MgF2 + Pt: no products of lower energy found
AcCl3 + CeCl3: no products of lower energy found
DyF3 + Ce = Dy + CeF3   -11 ± 10 kJ/mol

* * *

Ag2Te + La2Te3 → 2 Ag + 2 LaTe2
Formation energies (kcal/mol): Ag2Te -8; La2Te3 -211; Ag 0; LaTe2 -111.
ΔE = 2×(0) + 2×(-111) − 1×(-8) − 1×(-211) = -3 ± 7 kcal/mol

Gd2S3 + Cu: no products of lower energy found